Mixtures of solids and their lowest-energy products at 0 K (calculated, machine-learned potential)

TmBr3 + AgBr: no products of lower energy found
SrTe + BaTe: no products of lower energy found
Ag2Se + EuSe: no products of lower energy found
2 As2O3 + 3 Th = 4 As + 3 ThO2   -567 ± 6 kcal/mol
AlI3 + AgI: no products of lower energy found
RuCl3 + AgCl: no products of lower energy found


PtSe2 + 2 Cd = Pt + 2 CdSe
Formation energies (kcal/mol): PtSe2 -27.1; Cd 0.0; Pt 0.0; CdSe -34.7.
ΔE = 1×(0.0) + 2×(-34.7) − 1×(-27.1) − 2×(0.0) ≈ -42 ± 4 kcal/mol

Y2S3 + Rb2S = 2 RbYS2
Formation energies (kcal/mol): Y2S3 -281; Rb2S -84; RbYS2 -202.
ΔE = 2×(-202) − 1×(-281) − 1×(-84) = -39 ± 4 kcal/mol

Na2O + Cs: no products of lower energy found

TiO2 + Yb2O3: no products of lower energy found